Crystal structure (calculated, machine-learned potential, ±5 kJ/mol per atom)

### YRhGe
Space group Pnma (No. 62), 12 atoms in the conventional cell
Cell: a = 6.871 Å, b = 4.264 Å, c = 7.512 Å
Y ×4 at 0.0034 0.7500 0.3057; neighbours 6 Ge at 2.97–3.42 Å, 6 Rh at 2.99–3.31 Å, 6 Y at 3.54–4.26 Å
Ge ×4 at 0.2902 0.7500 0.6054; neighbours 4 Rh at 2.52–2.63 Å, 6 Y at 2.97–3.42 Å
Rh ×4 at 0.6560 0.7500 0.5672; neighbours 4 Ge at 2.52–2.63 Å, 6 Y at 2.99–3.31 Å, 2 Rh at 3.19 Å
Volume 55.0 Å³ per formula unit, formation energy -305 kJ/mol